## Lowest-energy products of mixtures of solids, 0 K (calculated)

GdCl3 + Er: no products of lower energy found

SnBr4 + HoBr3: no products of lower energy found

---

GdCl3 + Sc: no products of lower energy found
NaBr + Tb: no products of lower energy found
TiO2 + Os: no products of lower energy found